Crystal structures (computed, from a machine-learned potential, ±0.05 eV/atom)

### Sc6Pb5
Space group Ibam (No. 72), 44 atoms in the conventional cell
Cell: a = 8.855 Å, b = 19.154 Å, c = 6.140 Å
Sc ×8 at 0.5000 0.1952 0.7500; neighbours 6 Pb at 2.90–3.10 Å, 8 Sc at 3.07–3.91 Å
Sc ×8 at 0.1104 0.1431 0.5000; neighbours 7 Pb at 2.86–3.39 Å, 10 Sc at 3.59–4.13 Å
Sc ×8 at 0.2334 0.4401 0.5000; neighbours 7 Pb at 2.84–3.30 Å, 8 Sc at 3.65–4.13 Å
Pb ×8 at 0.3979 0.0756 0.5000; neighbours 7 Sc at 2.84–3.30 Å, 3 Pb at 3.41–3.56 Å
Pb ×8 at 0.3029 0.2933 0.5000; neighbours 9 Sc at 2.88–3.39 Å, 2 Pb at 3.61 Å
Pb ×4 at 0.5000 0.5000 0.2500; neighbours 8 Sc at 3.04–3.29 Å, 2 Pb at 3.07 Å
Volume 260.3 Å³ per formula unit, formation energy -0.584 eV/atom

---

### MgMo2N2O10
Space group P-1 (No. 2), 30 atoms in the conventional cell
Cell: a = 5.735 Å, b = 5.980 Å, c = 16.520 Å, α = 90.98 °, β = 93.95 °, γ = 118.24 °
Mg ×1 at 0.5000 0.0000 0.5000; neighbours 6 O at 2.02–2.18 Å
Mg ×1 at 0.5000 0.5000 0.0000; neighbours 6 O at 2.02–2.17 Å
Mo ×2 at 0.1521 0.7724 0.1202; neighbours 5 O at 1.69–2.25 Å
Mo ×2 at 0.9202 0.7813 0.6237; neighbours 5 O at 1.69–2.32 Å
N ×2 at 0.6704 0.4943 0.2993
N ×2 at 0.1696 0.8497 0.8898
O ×2 at 0.3507 0.1605 0.1450; neighbours 1 O at 1.34 Å, 1 Mo at 2.06 Å
O ×2 at 0.7320 0.3954 0.6329; neighbours 1 O at 1.34 Å, 1 Mo at 2.05 Å
O ×2 at 0.3197 0.6622 0.0605; neighbours 1 Mo at 1.74 Å, 1 Mg at 2.02 Å
O ×2 at 0.7201 0.8882 0.5720; neighbours 1 Mo at 1.74 Å, 1 Mg at 2.02 Å
O ×2 at 0.8235 0.6608 0.0813; neighbours 1 Mo at 1.74 Å, 1 Mg at 2.02 Å
O ×2 at 0.2218 0.8856 0.5814; neighbours 1 Mo at 1.74 Å, 1 Mg at 2.03 Å
O ×2 at 0.1482 0.6541 0.2127; neighbours 1 Mo at 1.69 Å
O ×2 at 0.9875 0.9082 0.7204; neighbours 1 Mo at 1.69 Å
O ×2 at 0.2874 0.6104 0.4486; neighbours 1 O at 1.34 Å, 1 Mg at 2.18 Å, 1 Mo at 2.32 Å
O ×2 at 0.6820 0.8486 0.9362; neighbours 1 O at 1.34 Å, 1 Mg at 2.17 Å, 1 Mo at 2.25 Å
Volume 248.6 Å³ per formula unit, formation energy -0.605 eV/atom

---

### Rh3Pb
Space group I4/mmm (No. 139), 8 atoms in the conventional cell
Cell: a = 4.023 Å, c = 7.593 Å
Rh ×4 at 0.5000 0.0000 0.7500; neighbours 4 Pb at 2.77 Å, 8 Rh at 2.77–2.84 Å
Rh ×2 at 0.5000 0.5000 0.0000; neighbours 8 Rh at 2.77 Å, 4 Pb at 2.84 Å
Pb ×2 at 0.5000 0.5000 0.5000; neighbours 12 Rh at 2.77–2.84 Å
Volume 61.5 Å³ per formula unit, formation energy -0.020 eV/atom

---

### AlH8C3PCl3
Space group P2_1/m (No. 11), 32 atoms in the conventional cell
Cell: a = 6.378 Å, b = 10.025 Å, c = 7.470 Å, β = 113.51 °
Al ×2 at 0.5886 0.7500 0.0838; neighbours 3 Cl at 2.12 Å
P ×2 at 0.5674 0.7500 0.7548; neighbours 3 C at 1.75–1.80 Å
H ×4 at 0.6255 0.9845 0.7288; neighbours 1 C at 1.09 Å
H ×4 at 0.8864 0.8950 0.8205; neighbours 1 C at 1.09 Å
H ×4 at 0.7096 0.8890 0.5663; neighbours 1 C at 1.09 Å
H ×4 at 0.1946 0.6566 0.5293; neighbours 1 C at 1.09 Å
C ×4 at 0.7106 0.8941 0.7125; neighbours 3 H at 1.09 Å, 1 P at 1.80 Å
C ×2 at 0.2860 0.7500 0.5774; neighbours 2 H at 1.09 Å, 1 P at 1.75 Å
Cl ×2 at 0.2597 0.7500 0.0910; neighbours 1 Al at 2.12 Å
Cl ×4 at 0.7734 0.9258 0.2161; neighbours 1 Al at 2.13 Å
Volume 219.0 Å³ per formula unit, formation energy -0.520 eV/atom

---

### Fe2Mo3O8
Space group P6_3mc (No. 186), 26 atoms in the conventional cell
Cell: a = 5.724 Å, c = 10.395 Å
Fe ×2 at 0.6667 0.3333 0.4284; neighbours 4 O at 1.87–1.88 Å
Fe ×2 at 0.6667 0.3333 0.0365; neighbours 6 O at 2.02–2.21 Å
Mo ×6 at 0.3638 0.1819 0.7461; neighbours 6 O at 2.00–2.07 Å, 2 Mo at 2.60 Å
O ×6 at 0.6614 0.8307 0.6519; neighbours 2 Mo at 2.00 Å, 1 Fe at 2.02 Å
O ×6 at 0.0294 0.5147 0.3808; neighbours 2 Fe at 1.87–2.21 Å, 2 Mo at 2.05 Å
O ×2 at 0.0000 0.0000 0.8419; neighbours 3 Mo at 2.06 Å
O ×2 at 0.6667 0.3333 0.6096; neighbours 1 Fe at 1.88 Å, 3 Mo at 2.07 Å
Volume 147.5 Å³ per formula unit, formation energy -1.819 eV/atom

---

### DyHO2
Space group Pnma (No. 62), 16 atoms in the conventional cell
Cell: a = 10.908 Å, b = 3.531 Å, c = 5.030 Å
Dy ×4 at 0.3549 0.2500 0.5993; neighbours 6 O at 2.21–2.40 Å
H ×4 at 0.0971 0.2500 0.6417; neighbours 1 O at 0.98 Å
O ×4 at 0.5669 0.2500 0.6743; neighbours 1 H at 0.98 Å, 3 Dy at 2.34–2.40 Å
O ×4 at 0.8096 0.7500 0.6561; neighbours 3 Dy at 2.21 Å
Volume 48.4 Å³ per formula unit, formation energy -2.856 eV/atom

* * *

KS2O3
Space group Cc (No. 9), 96 atoms in the conventional cell
Cell: a = 21.886 Å, b = 7.874 Å, c = 10.015 Å, β = 102.62 °
K ×4 at 0.5607 0.5885 0.3778; neighbours 8 O at 2.65–3.41 Å, 2 S at 3.68–3.82 Å
K ×4 at 0.5130 0.1142 0.2650; neighbours 9 O at 2.66–3.23 Å, 1 S at 3.81 Å
K ×4 at 0.7174 0.9262 0.4421; neighbours 6 O at 2.61–2.93 Å, 3 S at 3.40–3.88 Å
K ×4 at 0.9260 0.1545 0.0511; neighbours 8 O at 2.68–3.06 Å, 1 S at 3.99 Å
S ×4 at 0.6001 0.8053 0.0985; neighbours 3 O at 1.45 Å, 1 S at 2.11 Å
S ×4 at 0.6869 0.6917 0.0936; neighbours 2 S at 2.02–2.11 Å, 3 K at 3.50–3.88 Å
S ×4 at 0.7099 0.5537 0.2670; neighbours 2 S at 2.02–2.13 Å, 2 K at 3.40–3.68 Å
S ×4 at 0.6638 0.3186 0.2088; neighbours 3 O at 1.44 Å, 1 S at 2.13 Å
S ×4 at 0.9433 0.3310 0.4342; neighbours 3 O at 1.45 Å, 1 S at 2.10 Å
S ×4 at 0.8472 0.2881 0.4158; neighbours 2 S at 2.03–2.10 Å, 1 K at 3.99 Å
S ×4 at 0.8388 0.3615 0.6049; neighbours 2 S at 2.03–2.13 Å, 1 K at 3.81 Å
S ×4 at 0.8533 0.1332 0.7223; neighbours 3 O at 1.45 Å, 1 S at 2.13 Å
O ×4 at 0.5513 0.6798 0.0497; neighbours 1 S at 1.46 Å, 4 K at 2.75–3.33 Å
O ×4 at 0.6011 0.9434 0.0036; neighbours 1 S at 1.45 Å, 2 K at 2.76–2.93 Å
O ×4 at 0.6023 0.8561 0.2389; neighbours 1 S at 1.45 Å, 3 K at 2.79–2.92 Å
O ×4 at 0.6036 0.3326 0.2462; neighbours 1 S at 1.45 Å, 2 K at 2.66–2.69 Å
O ×4 at 0.7062 0.1985 0.2898; neighbours 1 S at 1.44 Å, 1 K at 2.61 Å
O ×4 at 0.6592 0.3057 0.0628; neighbours 1 S at 1.45 Å, 2 K at 2.65 Å
O ×4 at 0.9510 0.3116 0.2942; neighbours 1 S at 1.46 Å, 3 K at 2.68–2.94 Å
O ×4 at 0.9562 0.5019 0.4875; neighbours 1 S at 1.45 Å, 3 K at 2.89–2.93 Å
O ×4 at 0.9761 0.2010 0.5255; neighbours 1 S at 1.45 Å, 3 K at 2.76–3.04 Å
O ×4 at 0.8220 0.1749 0.8316; neighbours 1 S at 1.45 Å, 2 K at 2.80–2.86 Å
O ×4 at 0.9207 0.1123 0.7704; neighbours 1 S at 1.46 Å, 4 K at 2.81–3.41 Å
O ×4 at 0.8251 0.9981 0.6315; neighbours 1 S at 1.45 Å, 2 K at 2.74–2.78 Å
Volume 105.3 Å³ per formula unit, formation energy -1.530 eV/atom

Na2Sn4Nb4Si7S5O48
Space group P1 (No. 1), 210 atoms in the conventional cell
Cell: a = 8.639 Å, b = 14.982 Å, c = 22.451 Å, α = 89.35 °, β = 89.90 °, γ = 89.97 °
Na: neighbours 5 to 7 O at 2.26–3.02 Å
Nb: neighbours 6 O at 1.81–2.27 Å
Si: neighbours 4 O at 1.57–1.68 Å
Sn: neighbours 6 O at 1.90–2.21 Å
S: neighbours 4 O at 1.44–1.50 Å
O: neighbours 0 to 1 Si at 1.57–1.68 Å, 0 to 1 Sn at 1.90–2.21 Å, 0 to 1 Na at 2.26–3.02 Å, 0 to 1 Nb at 1.81–2.27 Å, 0 to 1 S at 1.44–1.50 Å
Volume 968.5 Å³ per formula unit, formation energy -2.335 eV/atom

BiOF
Space group P4/nmm (No. 129), 6 atoms in the conventional cell, origin choice 2
Cell: a = 3.951 Å, c = 5.728 Å
Bi ×2 at 0.2500 0.2500 0.2837; neighbours 4 O at 2.33 Å, 4 F at 2.56 Å
O ×2 at 0.2500 0.7500 0.5000; neighbours 4 Bi at 2.33 Å
F ×2 at 0.2500 0.7500 0.0000; neighbours 4 Bi at 2.56 Å
Volume 44.7 Å³ per formula unit, formation energy -1.747 eV/atom

Sr3As2
Space group P-1 (No. 2), 5 atoms in the conventional cell
Cell: a = 4.591 Å, b = 5.971 Å, c = 8.117 Å, α = 111.27 °, β = 106.38 °, γ = 90.19 °
Sr ×2 at 0.7087 0.2093 0.4177; neighbours 4 As at 3.08–3.11 Å, 11 Sr at 3.94–4.84 Å
Sr ×1 at 0.0000 0.5000 0.0000; neighbours 4 As at 3.14 Å, 12 Sr at 4.20–4.84 Å
As ×2 at 0.3512 0.3501 0.7025; neighbours 6 Sr at 3.08–3.14 Å
Volume 197.5 Å³ per formula unit, formation energy -1.168 eV/atom